## Relaxed crystal structures (calculated, ±3 kJ/mol per atom)

SrFe3Bi2O9
Space group P-3m1 (No. 164), 15 atoms in the conventional cell
Cell: a = 5.531 Å, c = 6.763 Å
Sr ×1 at 0.0000 0.0000 0.5000
Fe ×2 at 0.6667 0.3333 0.3591
Fe ×1 at 0.0000 0.0000 0.0000
Bi ×2 at 0.6667 0.3333 0.9037
O ×6 at 0.8253 0.1747 0.1548
O ×3 at 0.5000 0.5000 0.5000
Volume 179.2 Å³ per formula unit, formation energy -2356 kJ/mol

SrFe3Bi3TiO12
Space group R3 (No. 146), 60 atoms in the conventional cell
Cell: a = 5.554 Å, c = 27.460 Å
Sr ×3 at 0.0000 0.0000 0.6346
Ti ×3 at 0.6667 0.3333 0.3444
Fe ×3 at 0.6667 0.3333 0.5916
Fe ×3 at 0.3333 0.6667 0.4214
Fe ×3 at 0.0000 0.0000 0.5064
Bi ×3 at 0.6667 0.3333 0.4806
Bi ×3 at 0.3333 0.6667 0.5640
Bi ×3 at 0.0000 0.0000 0.3971
O ×9 at 0.0011 0.5596 0.3752
O ×9 at 0.3475 0.2300 0.5410
O ×9 at 0.0939 0.3156 0.4561
O ×9 at 0.4392 0.9777 0.6234
Volume 244.5 Å³ per formula unit, formation energy -3742 kJ/mol
Same arrangement of atoms: BaFe3Bi3TiO12

FeBi2TiO6
Space group P1 (No. 1), 10 atoms in the conventional cell
Cell: a = 5.525 Å, b = 5.579 Å, c = 5.618 Å, α = 93.61 °, β = 117.21 °, γ = 118.12 °
Ti ×1 at 0.5435 0.8123 0.2778
Fe ×1 at 0.5323 0.3051 0.7742
Bi ×1 at 0.9654 0.4751 0.4914
Bi ×1 at 0.9971 0.9880 0.0243
O ×1 at 0.0453 0.0989 0.4364
O ×1 at 0.6802 0.1264 0.6023
O ×1 at 0.5445 0.1343 0.0898
O ×1 at 0.0891 0.6458 0.1049
O ×1 at 0.6145 0.5963 0.5027
O ×1 at 0.5302 0.6309 0.9672
Volume 127.0 Å³ per formula unit, formation energy -1803 kJ/mol

Fe3Bi7Ti3O21
Space group Cm (No. 8), 68 atoms in the conventional cell
Cell: a = 5.658 Å, b = 5.519 Å, c = 28.078 Å, β = 95.38 °
Ti ×2 at 0.9365 0.5000 0.9279
Ti ×2 at 0.1583 0.5000 0.3605
Ti ×2 at 0.8046 0.5000 0.6431
Fe ×2 at 0.9952 0.5000 0.0697
Fe ×2 at 0.0752 0.5000 0.2126
Fe ×2 at 0.8599 0.5000 0.7874
Bi ×2 at 0.4035 0.5000 0.7121
Bi ×2 at 0.6974 0.5000 0.2921
Bi ×2 at 0.5321 0.5000 0.0066
Bi ×2 at 0.4587 0.5000 0.8520
Bi ×2 at 0.6153 0.5000 0.1501
Bi ×2 at 0.3609 0.5000 0.5480
Bi ×2 at 0.8045 0.5000 0.4595
O ×2 at 0.7424 0.5000 0.5797
O ×2 at 0.1656 0.5000 0.4225
O ×2 at 0.9065 0.5000 0.9960
O ×4 at 0.8681 0.2607 0.3481
O ×4 at 0.0182 0.2394 0.6535
O ×2 at 0.9864 0.5000 0.1388
O ×2 at 0.8399 0.5000 0.8590
O ×4 at 0.2062 0.2348 0.0633
O ×4 at 0.1347 0.7577 0.9265
O ×4 at 0.0211 0.7515 0.5020
O ×4 at 0.7850 0.2663 0.2065
O ×4 at 0.0702 0.2312 0.7914
O ×2 at 0.0670 0.5000 0.2817
O ×2 at 0.7822 0.5000 0.7181
Volume 436.4 Å³ per formula unit, formation energy -6074 kJ/mol

FeBi5Ti3O15
Space group P2_1 (No. 4), 48 atoms in the conventional cell
Cell: a = 5.438 Å, b = 5.473 Å, c = 20.406 Å, β = 97.61 °
Ti ×2 at 0.4022 0.2884 0.8035
Ti ×2 at 0.0992 0.2912 0.1954
Ti ×2 at 0.1962 0.2902 0.4019
Fe ×2 at 0.2960 0.2922 0.5979
Bi ×2 at 0.9921 0.2239 0.9385
Bi ×2 at 0.5537 0.2166 0.0627
Bi ×2 at 0.8483 0.2414 0.7056
Bi ×2 at 0.6456 0.2359 0.2932
Bi ×2 at 0.7445 0.2450 0.5053
O ×2 at 0.6827 0.0899 0.7971
O ×2 at 0.3876 0.0920 0.2030
O ×2 at 0.1230 0.5451 0.7760
O ×2 at 0.8494 0.5441 0.2230
O ×2 at 0.0941 0.6103 0.6084
O ×2 at 0.0049 0.6135 0.3940
O ×2 at 0.3903 0.3047 0.8894
O ×2 at 0.0018 0.2957 0.1101
O ×2 at 0.5151 0.0358 0.5771
O ×2 at 0.4250 0.0384 0.4195
O ×2 at 0.1707 0.3384 0.4992
O ×2 at 0.4091 0.3354 0.6937
O ×2 at 0.2147 0.3356 0.3085
O ×2 at 0.7615 0.0016 0.9996
O ×2 at 0.2607 0.0011 0.0006
Volume 301.0 Å³ per formula unit, formation energy -4741 kJ/mol

ZnFeBiO5
Space group P2_1/c (No. 14), 32 atoms in the conventional cell
Cell: a = 5.128 Å, b = 10.355 Å, c = 8.389 Å, β = 102.97 °
Zn ×4 at 0.0158 0.1308 0.1463
Fe ×4 at 0.6014 0.3830 0.9243
Bi ×4 at 0.5404 0.9028 0.1582
O ×4 at 0.3844 0.9460 0.3606
O ×4 at 0.8099 0.0395 0.2844
O ×4 at 0.7061 0.7780 0.6939
O ×4 at 0.2816 0.4500 0.5368
O ×4 at 0.2327 0.7172 0.5320
Volume 108.5 Å³ per formula unit, formation energy -975 kJ/mol